Ge2As2O7 polymorphs (computed, machine-learned potential, ±7 meV/atom)

1) P-1, 188.4 Å³ per formula unit, relative energy 416 meV/atom; a = 7.529 Å, b = 8.928 Å, c = 12.963 Å, α = 102.1 °, β = 100.3 °, γ = 112.6 °
   Ge: 3 to 4 O at 1.72–2.05 Å
   As: 3 O at 1.75–1.84 Å
   O: 0 to 2 As at 1.75–1.84 Å, 0 to 3 Ge at 1.72–2.05 Å, 0 to 1 O at 1.48 Å
2) P-1, 166.1 Å³ per formula unit, relative energy 0 meV/atom; a = 7.029 Å, b = 7.323 Å, c = 13.165 Å, α = 87.2 °, β = 81.3 °, γ = 82.8 °
   Ge: 4 O at 1.73–1.76 Å
   As: 3 O at 1.77–1.82 Å
   O: 1 to 2 Ge at 1.73–1.76 Å, 0 to 1 As at 1.77–1.82 Å